# Crystal structures (computed, ±1.2 kcal/mol per atom)

### Mn3Fe3Ge2
Space group P-6m2 (No. 187), 8 atoms in the conventional cell
Cell: a = 5.189 Å, c = 4.219 Å
Mn ×3 at 0.9933 0.4967 0.0000
Fe ×3 at 0.3442 0.1721 0.5000
Ge ×1 at 0.3333 0.6667 0.5000
Ge ×1 at 0.0000 0.0000 0.0000
Volume 98.4 Å³ per formula unit, formation energy -11 kcal/mol

---

### NdMnFeGe2
Space group I-4m2 (No. 119), 10 atoms in the conventional cell
Cell: a = 3.999 Å, c = 10.767 Å
Nd ×2 at 0.5000 0.0000 0.2500
Mn ×2 at 0.0000 0.0000 0.5000
Fe ×2 at 0.5000 0.5000 0.5000
Ge ×4 at 0.0000 0.5000 0.3703
Volume 86.1 Å³ per formula unit, formation energy -67 kcal/mol
Same arrangement of atoms: YbCuZnSi2

---

### Nd2Mn3FeGe4
Space group P-4m2 (No. 115), 10 atoms in the conventional cell
Cell: a = 4.036 Å, c = 10.827 Å
Nd ×2 at 0.0000 0.5000 0.7538
Mn ×1 at 0.5000 0.5000 0.5000
Mn ×1 at 0.5000 0.5000 0.0000
Mn ×1 at 0.0000 0.0000 0.5000
Fe ×1 at 0.0000 0.0000 0.0000
Ge ×2 at 0.5000 0.0000 0.8728
Ge ×2 at 0.0000 0.5000 0.3647
Volume 176.4 Å³ per formula unit, formation energy -137 kcal/mol
Same arrangement of atoms: Nd2Mn3FeSi4, Ce2Mn3PdSi4

---

### Nd2MnFe3Ge4
Space group P-4m2 (No. 115), 10 atoms in the conventional cell
Cell: a = 3.995 Å, c = 10.756 Å
Nd ×2 at 0.5000 0.0000 0.7489
Mn ×1 at 0.5000 0.5000 0.0000
Fe ×1 at 0.0000 0.0000 0.5000
Fe ×1 at 0.0000 0.0000 0.0000
Fe ×1 at 0.5000 0.5000 0.5000
Ge ×2 at 0.0000 0.5000 0.8691
Ge ×2 at 0.5000 0.0000 0.3704
Volume 171.7 Å³ per formula unit, formation energy -128 kcal/mol

---

### Mn3Fe2Ge3O12
Space group Ia-3d (No. 230), 160 atoms in the conventional cell
Cell: a = 12.031 Å
Mn ×24 at 0.0000 0.7500 0.3750
Fe ×16 at 0.2500 0.7500 0.2500
Ge ×24 at 0.0000 0.7500 0.6250
O ×96 at 0.5963 0.8048 0.2805
Volume 217.7 Å³ per formula unit, formation energy -916 kcal/mol
Same arrangement of atoms: Sr3Al2Ge3O12, Lu3Sc2Al3O12, Li3Ni2Ge3O12, Cd3Ga2Ge3O12

---

### Mn4Fe8Si3Ge
Space group R-3m (No. 166), 48 atoms in the conventional cell
Cell: a = 3.988 Å, c = 39.085 Å
Mn ×6 at 0.6667 0.3333 0.9587
Mn ×6 at 0.0000 0.0000 0.8755
Fe ×6 at 0.0000 0.0000 0.9380
Fe ×6 at 0.0000 0.0000 0.6874
Fe ×6 at 0.3333 0.6667 0.8553
Fe ×6 at 0.6667 0.3333 0.7693
Si ×6 at 0.0000 0.0000 0.7495
Si ×3 at 0.3333 0.6667 0.6667
Ge ×3 at 0.6667 0.3333 0.8333
Volume 179.4 Å³ per formula unit, formation energy -77 kcal/mol